Crystal structures (computed, ±3 kJ/mol per atom)

Co3O2F4
Space group P2_1/c (No. 14), 18 atoms in the conventional cell
Cell: a = 7.641 Å, b = 4.577 Å, c = 5.545 Å, β = 92.70 °
Co ×4; neighbours 2 O at 1.76–1.93 Å, 4 F at 2.01–2.13 Å
Co ×2; neighbours 4 F at 1.97–2.03 Å, 2 O at 2.01 Å
O ×4; neighbours 3 Co at 1.76–2.01 Å
F ×4; neighbours 3 Co at 1.97–2.03 Å
F ×4; neighbours 3 Co at 2.01–2.13 Å
Volume 96.8 Å³ per formula unit, formation energy -1549 kJ/mol

Co2O3F
Space group C2/m (No. 12), 48 atoms in the conventional cell
Cell: a = 11.970 Å, b = 5.819 Å, c = 6.263 Å, β = 90.14 °
Co ×4; neighbours 5 O at 1.81–1.87 Å, 1 F at 1.89 Å
Co ×4; neighbours 5 O at 1.81–1.87 Å, 1 F at 1.89 Å
Co ×8; neighbours 4 O at 1.82–1.87 Å, 2 F at 2.01 Å
O ×8; neighbours 3 Co at 1.82–1.87 Å
O ×4; neighbours 3 Co at 1.81–1.87 Å
O ×4; neighbours 3 Co at 1.81–1.87 Å
O ×8; neighbours 3 Co at 1.82–1.87 Å
F ×4; neighbours 3 Co at 1.89–2.01 Å
F ×4; neighbours 3 Co at 1.89–2.01 Å
Volume 54.5 Å³ per formula unit, formation energy -712 kJ/mol